Relaxed crystal structures (computed, from a machine-learned potential, ±4 kJ/mol per atom)

### Sr3Co2S2O5
Space group I4/mmm (No. 139), 24 atoms in the conventional cell
Cell: a = 3.969 Å, c = 21.822 Å
Sr ×2 at 0.0000 0.0000 0.5000
Sr ×4 at 0.5000 0.5000 0.1619
Co ×4 at 0.0000 0.0000 0.0846
S ×4 at 0.0000 0.0000 0.1930
O ×8 at 0.0000 0.5000 0.0852
O ×2 at 0.5000 0.5000 0.5000
Volume 171.9 Å³ per formula unit, formation energy -2118 kJ/mol
Same arrangement of atoms: Sr3Fe2S2O5

### CoTb2Te2S2O14
Space group P-1 (No. 2), 21 atoms in the conventional cell
Cell: a = 5.241 Å, b = 7.802 Å, c = 8.059 Å, α = 64.01 °, β = 72.96 °, γ = 85.35 °
Tb ×2 at 0.9232 0.7491 0.9835
Co ×1 at 0.0000 0.0000 0.5000
Te ×2 at 0.4883 0.7278 0.6595
S ×2 at 0.2397 0.7530 0.2530
O ×2 at 0.1135 0.5901 0.2556
O ×2 at 0.1274 0.7703 0.4335
O ×2 at 0.5287 0.7340 0.2200
O ×2 at 0.1800 0.9228 0.0895
O ×2 at 0.2537 0.5597 0.8931
O ×2 at 0.7236 0.8070 0.7506
O ×2 at 0.2545 0.9236 0.6666
Volume 282.8 Å³ per formula unit, formation energy -4306 kJ/mol

### Co2TeSO8
Space group Pbcm (No. 57), 48 atoms in the conventional cell
Cell: a = 7.208 Å, b = 9.592 Å, c = 8.348 Å
Co ×8 at 0.6836 0.0864 0.0529
Te ×4 at 0.6461 0.7813 0.2500
S ×4 at 0.0565 0.9712 0.2500
O ×4 at 0.4487 0.6552 0.2500
O ×4 at 0.0363 0.8228 0.2500
O ×4 at 0.8618 0.0352 0.2500
O ×4 at 0.7666 0.2500 0.0000
O ×8 at 0.5604 0.8975 0.4181
O ×8 at 0.8465 0.9744 0.8930
Volume 144.3 Å³ per formula unit, formation energy -1439 kJ/mol

### Tl2Co2S3O12
Space group P2_13 (No. 198), 76 atoms in the conventional cell
Cell: a = 9.977 Å
Tl ×4 at 0.0493 0.0493 0.0493
Tl ×4 at 0.8192 0.8192 0.8192
Co ×4 at 0.3357 0.3357 0.3357
Co ×4 at 0.5961 0.5961 0.5961
S ×12 at 0.0200 0.2153 0.3759
O ×12 at 0.0036 0.0749 0.3312
O ×12 at 0.2617 0.4992 0.4442
O ×12 at 0.0360 0.8039 0.2272
O ×12 at 0.1613 0.2450 0.4016
Volume 248.2 Å³ per formula unit, formation energy -2762 kJ/mol

### Co2U4S2O27
Space group C2/m (No. 12), 140 atoms in the conventional cell
Cell: a = 8.591 Å, b = 13.640 Å, c = 17.397 Å, β = 104.18 °
U ×8 at 0.3282 0.2729 0.1625
U ×8 at 0.6684 0.7325 0.3352
Co ×4 at 0.2917 0.0000 0.1288
Co ×4 at 0.2829 0.0000 0.6578
S ×4 at 0.5000 0.7627 0.0000
S ×4 at 0.5000 0.7407 0.5000
O ×8 at 0.6773 0.8715 0.3624
O ×8 at 0.1636 0.1043 0.3165
O ×4 at 0.0896 0.0000 0.6351
O ×4 at 0.6499 0.0000 0.4787
O ×4 at 0.2477 0.0000 0.4604
O ×4 at 0.1097 0.0000 0.0714
O ×8 at 0.2977 0.1396 0.1310
O ×8 at 0.8568 0.9000 0.1816
O ×8 at 0.3743 0.1959 0.4519
O ×8 at 0.5641 0.6784 0.4461
O ×8 at 0.3922 0.2509 0.2941
O ×4 at 0.3123 0.0000 0.2252
O ×8 at 0.5998 0.7585 0.2071
O ×4 at 0.6423 0.0000 0.2479
O ×8 at 0.4223 0.3014 0.0476
O ×8 at 0.6170 0.8257 0.0535
O ×4 at 0.4481 0.0000 0.0899
Volume 494.1 Å³ per formula unit, formation energy -5880 kJ/mol

### CoSbO4
Space group I-4m2 (No. 119), 12 atoms in the conventional cell
Cell: a = 3.845 Å, c = 9.118 Å
Co ×2 at 0.0000 0.5000 0.7500
Sb ×2 at 0.5000 0.5000 0.5000
O ×4 at 0.5000 0.5000 0.2866
O ×4 at 0.5000 0.0000 0.4558
Volume 67.4 Å³ per formula unit, formation energy -782 kJ/mol
Same arrangement of atoms: FeTiO4, TiNbO4